Solid-state reactions, energies at 0 K (calculated)

3 CdCl2 + Gd2Te3 ⟶ 3 CdTe + 2 GdCl3
Formation energies (kJ/mol): CdCl2 -394.3; Gd2Te3 -790.6; CdTe -102.5; GdCl3 -1015.7.
ΔE = 3×(-102.5) + 2×(-1015.7) − 3×(-394.3) − 1×(-790.6) ≈ -365 ± 40 kJ/mol

3 CdCl2 + La2Te3 ⟶ 3 CdTe + 2 LaCl3
Formation energies (kJ/mol): CdCl2 -394.3; La2Te3 -882.2; CdTe -102.5; LaCl3 -1075.6.
ΔE = 3×(-102.5) + 2×(-1075.6) − 3×(-394.3) − 1×(-882.2) ≈ -394 ± 40 kJ/mol

2 Li3N + Gd2Se3 ⟶ 3 Li2Se + 2 GdN
Formation energies (kJ/mol): Li3N -168; Gd2Se3 -1044; Li2Se -421; GdN -337.
ΔE = 3×(-421) + 2×(-337) − 2×(-168) − 1×(-1044) = -557 ± 40 kJ/mol

Na2Se + Cs2S ⟶ Na2S + Cs2Se
Formation energies (kJ/mol): Na2Se -367.1; Cs2S -361.1; Na2S -371.7; Cs2Se -373.9.
ΔE = 1×(-371.7) + 1×(-373.9) − 1×(-367.1) − 1×(-361.1) ≈ -17 ± 17 kJ/mol